## Crystal structures (computed, from a machine-learned potential, ±0.05 eV/atom)

Li
Space group C2/m (No. 12), 6 atoms in the conventional cell
Cell: a = 5.304 Å, b = 3.081 Å, c = 7.736 Å, β = 103.29 °
Li ×4 at 0.7238 0.5000 0.6666; neighbours 12 Li at 3.07 Å
Li ×2 at 0.0000 0.0000 0.0000; neighbours 12 Li at 3.07 Å
Volume 20.5 Å³ per formula unit, formation energy 0.000 eV/atom

---

Li3Lu
Space group P-1 (No. 2), 8 atoms in the conventional cell
Cell: a = 3.275 Å, b = 5.992 Å, c = 9.145 Å, α = 80.52 °, β = 89.76 °, γ = 89.28 °
Li ×2 at 0.7535 0.1915 0.7140; neighbours 4 Li at 2.78–2.81 Å, 4 Lu at 3.11–3.26 Å
Li ×2 at 0.7540 0.5685 0.1222; neighbours 7 Li at 2.71–3.05 Å, 2 Lu at 3.41–3.43 Å
Li ×2 at 0.7444 0.1205 0.1071; neighbours 7 Li at 2.71–3.09 Å, 2 Lu at 3.52–3.56 Å
Lu ×2 at 0.2521 0.2702 0.4203; neighbours 8 Li at 3.11–3.56 Å, 6 Lu at 3.28–3.73 Å
Volume 88.5 Å³ per formula unit, formation energy 0.134 eV/atom

---

Li3LuN6O18
Space group P2_1/c (No. 14), 112 atoms in the conventional cell
Cell: a = 7.658 Å, b = 7.377 Å, c = 24.536 Å, β = 105.70 °
Li ×4 at 0.5116 0.8501 0.3659; neighbours 5 O at 1.95–2.27 Å
Li ×4 at 0.7626 0.5717 0.2634; neighbours 5 O at 1.91–2.46 Å
Li ×4 at 0.7187 0.2935 0.4732; neighbours 5 O at 2.01–2.35 Å
Lu ×4 at 0.1403 0.3075 0.3897; neighbours 10 O at 2.35–2.51 Å
N ×4 at 0.4866 0.8082 0.2635; neighbours 3 O at 1.22–1.27 Å
N ×4 at 0.0382 0.3039 0.2704; neighbours 3 O at 1.20–1.28 Å
N ×4 at 0.6926 0.4905 0.0541; neighbours 3 O at 1.23–1.26 Å
N ×4 at 0.9573 0.1299 0.0639; neighbours 3 O at 1.21–1.30 Å
N ×4 at 0.8252 0.1157 0.3925; neighbours 3 O at 1.22–1.28 Å
N ×4 at 0.5413 0.0153 0.0984; neighbours 3 O at 1.22–1.28 Å
O ×4 at 0.9596 0.4006 0.2996; neighbours 1 N at 1.27 Å, 1 Li at 1.98 Å, 1 Lu at 2.37 Å
O ×4 at 0.6825 0.5188 0.1039; neighbours 1 N at 1.26 Å, 1 Li at 2.22 Å, 1 Lu at 2.51 Å
O ×4 at 0.7759 0.6070 0.0332; neighbours 1 N at 1.26 Å, 1 Lu at 2.35 Å
O ×4 at 0.9952 0.3008 0.2195; neighbours 1 N at 1.20 Å, 1 Li at 2.46 Å
O ×4 at 0.9908 0.2685 0.0421; neighbours 1 N at 1.21 Å, 1 Li at 2.35 Å
O ×4 at 0.6898 0.0548 0.1333; neighbours 1 N at 1.26 Å, 1 Lu at 2.39 Å
O ×4 at 0.6238 0.3552 0.0277; neighbours 1 N at 1.23 Å, 1 Li at 2.01 Å
O ×4 at 0.5464 0.3001 0.2881; neighbours 1 N at 1.22 Å
O ×4 at 0.5363 0.6362 0.5729; neighbours 1 N at 1.28 Å, 1 Li at 2.04 Å, 1 Lu at 2.43 Å
O ×4 at 0.6928 0.0356 0.3985; neighbours 1 N at 1.22 Å, 1 Li at 1.96 Å
O ×4 at 0.8335 0.0198 0.0351; neighbours 1 N at 1.30 Å, 1 Li at 2.06 Å, 1 Lu at 2.39 Å
O ×4 at 0.0318 0.0834 0.1134; neighbours 1 N at 1.24 Å, 1 Lu at 2.41 Å
O ×4 at 0.1694 0.2090 0.2999; neighbours 1 N at 1.28 Å, 1 Li at 2.04 Å, 1 Lu at 2.39 Å
O ×4 at 0.5895 0.6157 0.4115; neighbours 1 N at 1.22 Å, 1 Li at 2.06 Å
O ×4 at 0.9202 0.0652 0.3613; neighbours 1 N at 1.25 Å, 1 Lu at 2.43 Å
O ×4 at 0.8749 0.2625 0.4201; neighbours 1 N at 1.28 Å, 1 Li at 2.01 Å, 1 Lu at 2.37 Å
O ×4 at 0.6076 0.4065 0.2129; neighbours 1 N at 1.27 Å, 2 Li at 1.91–1.95 Å
O ×4 at 0.6137 0.7215 0.2964; neighbours 1 N at 1.26 Å, 2 Li at 1.92–2.27 Å
Volume 333.6 Å³ per formula unit, formation energy -1.009 eV/atom

---

LiLuO2
Space group I4_1/amd (No. 141), 16 atoms in the conventional cell, origin choice 2
Cell: a = 4.352 Å, c = 9.956 Å
Li ×4 at 0.0000 0.7500 0.6250; neighbours 4 O at 2.19 Å
Lu ×4 at 0.0000 0.2500 0.8750; neighbours 6 O at 2.19–2.24 Å
O ×8 at 0.0000 0.7500 0.8998; neighbours 3 Lu at 2.19–2.24 Å, 2 Li at 2.19 Å
Volume 47.1 Å³ per formula unit, formation energy -3.274 eV/atom

---

LiLuS2O8
Space group P-4n2 (No. 118), 24 atoms in the conventional cell
Cell: a = 7.366 Å, c = 5.753 Å
Li ×2 at 0.0000 0.5000 0.7500; neighbours 4 O at 1.84 Å
Lu ×2 at 0.0000 0.5000 0.2500; neighbours 8 O at 2.31–2.36 Å
S ×4 at 0.2756 0.2244 0.2500; neighbours 4 O at 1.46–1.49 Å
O ×8 at 0.2900 0.4078 0.3453; neighbours 1 S at 1.46 Å, 1 Lu at 2.31 Å
O ×8 at 0.3146 0.0869 0.4340; neighbours 1 S at 1.49 Å, 1 Li at 1.84 Å, 1 Lu at 2.36 Å
Volume 156.1 Å³ per formula unit, formation energy -2.169 eV/atom
Same arrangement of atoms: LiSmS2O8, LiPrS2O8, LiDyS2O8

---

Li2LuSiO5
Space group P-1 (No. 2), 18 atoms in the conventional cell
Cell: a = 5.292 Å, b = 5.511 Å, c = 8.050 Å, α = 107.89 °, β = 98.67 °, γ = 104.00 °
Li ×2 at 0.1984 0.1565 0.4833; neighbours 4 O at 1.90–2.09 Å
Li ×2 at 0.0339 0.2717 0.9477; neighbours 4 O at 1.87–2.05 Å
Lu ×2 at 0.6175 0.2344 0.2402; neighbours 6 O at 2.17–2.35 Å
Si ×2 at 0.2282 0.6832 0.3232; neighbours 4 O at 1.61–1.64 Å
O ×2 at 0.4909 0.5853 0.3444; neighbours 1 Si at 1.61 Å, 1 Li at 1.90 Å, 1 Lu at 2.17 Å
O ×2 at 0.2726 0.9409 0.2572; neighbours 1 Si at 1.64 Å, 2 Li at 1.95–2.00 Å, 1 Lu at 2.18 Å
O ×2 at 0.1494 0.7885 0.5165; neighbours 1 Si at 1.64 Å, 2 Li at 1.94–2.09 Å, 1 Lu at 2.21 Å
O ×2 at 0.9702 0.4516 0.1727; neighbours 1 Si at 1.63 Å, 2 Li at 1.90–2.05 Å, 1 Lu at 2.20 Å
O ×2 at 0.3249 0.1366 0.9625; neighbours 1 Li at 1.87 Å, 2 Lu at 2.31–2.35 Å
Volume 105.1 Å³ per formula unit, formation energy -2.862 eV/atom

---

LiLu2Os
Space group Fm-3m (No. 225), 16 atoms in the conventional cell
Cell: a = 6.749 Å
Li ×4 at 0.0000 0.5000 0.0000; neighbours 8 Lu at 2.92 Å, 6 Os at 3.37 Å
Lu ×8 at 0.7500 0.2500 0.7500; neighbours 4 Os at 2.92 Å, 4 Li at 2.92 Å, 6 Lu at 3.37 Å
Os ×4 at 0.0000 0.0000 0.0000; neighbours 8 Lu at 2.92 Å, 6 Li at 3.37 Å
Volume 76.8 Å³ per formula unit, formation energy -0.238 eV/atom
Same arrangement of atoms: LiMg2Rh, Mn2ReCo, Zr2TcCo, Ho2RuAg

---

LiLu2Pd
Space group Fm-3m (No. 225), 16 atoms in the conventional cell
Cell: a = 6.892 Å
Li ×4 at 0.0000 0.5000 0.5000; neighbours 8 Lu at 2.98 Å
Lu ×8 at 0.7500 0.2500 0.2500; neighbours 4 Pd at 2.98 Å, 4 Li at 2.98 Å, 6 Lu at 3.45 Å
Pd ×4 at 0.0000 0.5000 0.0000; neighbours 8 Lu at 2.98 Å
Volume 81.9 Å³ per formula unit, formation energy -0.445 eV/atom
Same arrangement of atoms: Yb2TlIn, Sm2CdTl, Eu2AuSb, Lu2HgIn

---

## Crystal structures (±0.07 eV per atom)

Li11TiP5
Space group Cm (No. 8), 34 atoms in the conventional cell
Cell: a = 13.902 Å, b = 4.108 Å, c = 10.300 Å, β = 118.95 °
Li ×2 at 0.8106 0.0000 0.8956; neighbours 3 P at 2.46–2.51 Å, 7 Li at 2.60–3.19 Å
Li ×2 at 0.3275 0.0000 0.0602; neighbours 9 Li at 2.52–3.14 Å, 3 P at 2.53–2.59 Å
Li ×2 at 0.4128 0.0000 0.3558; neighbours 7 Li at 2.58–2.93 Å, 4 P at 2.59–2.63 Å
Li ×2 at 0.9123 0.5000 0.8524; neighbours 4 P at 2.52–2.67 Å, 7 Li at 2.65–2.90 Å, 1 Ti at 3.01 Å
Li ×2 at 0.4976 0.5000 0.2347; neighbours 4 P at 2.45–2.73 Å, 7 Li at 2.75–3.19 Å, 1 Ti at 3.17 Å
Li ×2 at 0.4879 0.5000 0.7395; neighbours 4 P at 2.51–2.77 Å, 7 Li at 2.80–2.94 Å
Li ×2 at 0.6329 0.0000 0.9453; neighbours 10 Li at 2.48–3.14 Å, 3 P at 2.50–2.87 Å
Li ×2 at 0.5889 0.0000 0.6395; neighbours 4 P at 2.52–2.58 Å, 5 Li at 2.76–2.94 Å, 2 Ti at 3.04 Å
Li ×2 at 0.0866 0.5000 0.1494; neighbours 7 Li at 2.48–3.04 Å, 4 P at 2.49–2.89 Å
Li ×2 at 0.2040 0.0000 0.1762; neighbours 3 P at 2.41–2.47 Å, 8 Li at 2.52–3.09 Å
Li ×2 at 0.3078 0.5000 0.4317; neighbours 4 P at 2.51–2.58 Å, 6 Li at 2.84–3.09 Å, 2 Ti at 3.06 Å
Ti ×2 at 0.7087 0.5000 0.5528; neighbours 4 P at 2.33–2.47 Å, 6 Li at 3.01–3.17 Å
P ×2 at 0.5109 0.5000 0.9964; neighbours 10 Li at 2.41–2.87 Å
P ×2 at 0.6168 0.0000 0.4155; neighbours 2 Ti at 2.47 Å, 6 Li at 2.52–2.73 Å
P ×2 at 0.6990 0.5000 0.7763; neighbours 1 Ti at 2.37 Å, 7 Li at 2.51–2.77 Å
P ×2 at 0.3068 0.5000 0.1875; neighbours 10 Li at 2.45–2.89 Å
P ×2 at 0.3884 0.0000 0.5912; neighbours 1 Ti at 2.33 Å, 7 Li at 2.53–2.61 Å
Volume 257.4 Å³ per formula unit, formation energy -13.66 eV per formula unit

LiZnP
Space group F-43m (No. 216), 12 atoms in the conventional cell
Cell: a = 5.680 Å
Li ×4 at 0.0000 0.5000 0.0000; neighbours 4 Zn at 2.46 Å, 6 P at 2.84 Å
Zn ×4 at 0.2500 0.2500 0.7500; neighbours 4 P at 2.46 Å, 4 Li at 2.46 Å
P ×4 at 0.0000 0.0000 0.0000; neighbours 4 Zn at 2.46 Å, 6 Li at 2.84 Å
Volume 45.8 Å³ per formula unit, formation energy -1.45 eV per formula unit
Same arrangement of atoms: VRhGe, AgCdSb, TiNiGe, MnPtSb

LiZnP
Space group F-43m (No. 216), 12 atoms in the conventional cell
Cell: a = 5.718 Å
Li ×4 at 0.2500 0.2500 0.7500; neighbours 4 P at 2.48 Å, 6 Zn at 2.86 Å
Zn ×4 at 0.2500 0.7500 0.7500; neighbours 4 P at 2.48 Å, 6 Li at 2.86 Å
P ×4 at 0.0000 0.0000 0.5000; neighbours 4 Li at 2.48 Å, 4 Zn at 2.48 Å
Volume 46.7 Å³ per formula unit, formation energy -1.93 eV per formula unit
Same arrangement of atoms: CaCdSn, MnIrSb, HfPdSn, ScPtSb

LiPa
Space group P-6m2 (No. 187), 2 atoms in the conventional cell
Cell: a = 3.062 Å, c = 5.662 Å
Li ×1 at 0.3333 0.6667 0.5000; neighbours 6 Li at 3.06 Å, 6 Pa at 3.34 Å
Pa ×1 at 0.0000 0.0000 0.0000; neighbours 6 Pa at 3.06 Å, 6 Li at 3.34 Å
Volume 46.0 Å³ per formula unit, formation energy 0.53 eV per formula unit
Same arrangement of atoms: NaPt, CsEu, KNd, KPm

LiPaPt2
Space group Fm-3m (No. 225), 16 atoms in the conventional cell
Cell: a = 6.632 Å
Li ×4 at 0.5000 0.5000 0.5000; neighbours 8 Pt at 2.87 Å, 6 Pa at 3.32 Å
Pa ×4 at 0.0000 0.0000 0.0000; neighbours 8 Pt at 2.87 Å, 6 Li at 3.32 Å, 12 Pa at 4.69 Å
Pt ×8 at 0.2500 0.2500 0.2500; neighbours 4 Pa at 2.87 Å, 4 Li at 2.87 Å, 6 Pt at 3.32 Å
Volume 72.9 Å³ per formula unit, formation energy -2.84 eV per formula unit
Same arrangement of atoms: NdAg2Tl, ErPd2In, TmScRu2, ErPt2Cd

LiPb3
Space group I4/mmm (No. 139), 8 atoms in the conventional cell
Cell: a = 4.707 Å, c = 9.679 Å
Li ×2 at 0.0000 0.0000 0.0000; neighbours 12 Pb at 3.33–3.38 Å
Pb ×4 at 0.5000 0.0000 0.7500; neighbours 8 Pb at 3.33–3.38 Å, 4 Li at 3.38 Å
Pb ×2 at 0.5000 0.5000 0.0000; neighbours 4 Li at 3.33 Å, 8 Pb at 3.38 Å
Volume 107.2 Å³ per formula unit, formation energy -0.50 eV per formula unit
Same arrangement of atoms: Fe3Au, Pm3Gd, Pm3Tm, CaYb3